# Relaxed crystal structures (computed, from a machine-learned potential, ±3 kJ/mol per atom)

### NaV2O4
Space group Pmmn (No. 59), 28 atoms in the conventional cell
Cell: a = 5.906 Å, b = 11.239 Å, c = 4.952 Å
Na ×2; neighbours 6 O at 2.35–2.47 Å
Na ×2; neighbours 6 O at 2.38–2.48 Å
V ×4; neighbours 6 O at 1.81–1.99 Å, 2 V at 2.82 Å
V ×4; neighbours 6 O at 1.97–2.04 Å, 2 V at 2.82 Å
O ×4; neighbours 3 V at 1.81–2.04 Å, 1 Na at 2.38 Å
O ×4; neighbours 3 V at 1.96 Å, 1 Na at 2.35 Å
O ×8; neighbours 3 V at 1.97–1.99 Å, 2 Na at 2.47 Å
Volume 82.2 Å³ per formula unit, formation energy -1641 kJ/mol

---

### NaV5O8
Space group C2/m (No. 12), 28 atoms in the conventional cell
Cell: a = 10.196 Å, b = 2.950 Å, c = 10.356 Å, β = 103.06 °
Na ×2; neighbours 6 O at 2.24–2.28 Å
V ×4; neighbours 6 O at 1.96–2.11 Å
V ×4; neighbours 6 O at 1.85–2.12 Å
V ×2; neighbours 6 O at 2.00–2.11 Å
O ×4; neighbours 3 V at 1.96–2.05 Å, 2 Na at 2.28 Å
O ×4; neighbours 3 V at 1.85–2.01 Å, 1 Na at 2.24 Å
O ×4; neighbours 5 V at 2.11 Å
O ×4; neighbours 4 V at 2.00–2.11 Å
Volume 151.7 Å³ per formula unit, formation energy -3248 kJ/mol

---

### Na5V3O12
Space group C2 (No. 5), 80 atoms in the conventional cell
Cell: a = 9.574 Å, b = 5.642 Å, c = 20.657 Å, β = 90.11 °
Na ×2; neighbours 6 O at 2.35–2.46 Å
Na ×2; neighbours 6 O at 2.34–2.46 Å
Na ×4; neighbours 5 O at 2.29–2.64 Å
Na ×4; neighbours 5 O at 2.29–2.49 Å
Na ×4; neighbours 6 O at 2.34–3.01 Å
Na ×4; neighbours 6 O at 2.35–2.51 Å
V ×4; neighbours 4 O at 1.64–1.81 Å
V ×4; neighbours 4 O at 1.68–1.83 Å
V ×4; neighbours 4 O at 1.68–1.83 Å
O ×4; neighbours 1 V at 1.68 Å, 4 Na at 2.38–3.01 Å
O ×4; neighbours 1 V at 1.69 Å, 3 Na at 2.34–2.46 Å
O ×4; neighbours 2 V at 1.80–1.83 Å, 1 Na at 2.39 Å
O ×4; neighbours 2 V at 1.81 Å, 1 Na at 2.43 Å
O ×4; neighbours 1 V at 1.69 Å, 3 Na at 2.29–2.41 Å
O ×4; neighbours 1 V at 1.68 Å, 3 Na at 2.29–2.47 Å
O ×4; neighbours 1 V at 1.64 Å, 2 Na at 2.35 Å
O ×4; neighbours 1 V at 1.65 Å, 2 Na at 2.34–2.39 Å
O ×4; neighbours 1 V at 1.69 Å, 3 Na at 2.34–2.49 Å
O ×4; neighbours 1 V at 1.68 Å, 3 Na at 2.35–2.40 Å
O ×4; neighbours 1 Na at 2.64 Å
O ×4; neighbours 2 Na at 2.43–2.51 Å
Volume 279.0 Å³ per formula unit, formation energy -3625 kJ/mol

---

### Na2VO3
Space group Pnma (No. 62), 24 atoms in the conventional cell
Cell: a = 5.300 Å, b = 9.229 Å, c = 5.929 Å
Na ×8; neighbours 6 O at 2.33–2.61 Å
V ×4; neighbours 5 O at 1.68–1.94 Å
O ×4; neighbours 1 V at 1.68 Å, 4 Na at 2.33–2.61 Å
O ×8; neighbours 2 V at 1.92–1.94 Å, 4 Na at 2.33–2.56 Å
Volume 72.5 Å³ per formula unit, formation energy -1331 kJ/mol